Relaxed crystal structures (calculated, ±1.2 kcal/mol per atom)

Na2LiN
Space group P6/mmm (No. 191), 4 atoms in the conventional cell
Cell: a = 4.415 Å, c = 3.836 Å
Na ×2; neighbours 3 N at 2.55 Å
Li ×1; neighbours 2 N at 1.92 Å
N ×1; neighbours 2 Li at 1.92 Å, 6 Na at 2.55 Å
Volume 64.8 Å³ per formula unit, formation energy 0 kcal/mol

NaLi2N
Space group P6/mmm (No. 191), 4 atoms in the conventional cell
Cell: a = 3.626 Å, c = 4.706 Å
Na ×1; neighbours 2 N at 2.35 Å
Li ×2; neighbours 3 N at 2.09 Å
N ×1; neighbours 6 Li at 2.09 Å, 2 Na at 2.35 Å
Volume 53.6 Å³ per formula unit, formation energy −20 kcal/mol

NaLi5N2
Space group Amm2 (No. 38), 16 atoms in the conventional cell
Cell: a = 3.609 Å, b = 3.807 Å, c = 14.241 Å
Na ×2; neighbours 4 N at 2.47–2.96 Å
Li ×2; neighbours 2 N at 1.90 Å
Li ×2; neighbours 2 N at 1.93 Å
Li ×2; neighbours 3 N at 1.95–2.43 Å
Li ×2; neighbours 3 N at 2.00–2.15 Å
Li ×2; neighbours 2 N at 2.03 Å
N ×2; neighbours 7 Li at 1.93–2.43 Å, 2 Na at 2.96 Å
N ×2; neighbours 5 Li at 1.90–2.00 Å, 2 Na at 2.47 Å
Volume 97.8 Å³ per formula unit, formation energy −54 kcal/mol

Na5LiN2
Space group C2 (No. 5), 16 atoms in the conventional cell
Cell: a = 5.558 Å, b = 8.172 Å, c = 6.606 Å, β = 94.15 °
Na ×2; neighbours 2 N at 2.38 Å
Na ×4; neighbours 2 N at 2.45–2.51 Å
Na ×2; neighbours 2 N at 2.33 Å
Na ×2; neighbours 2 N at 2.35 Å
Li ×2; neighbours 2 N at 1.93 Å
N ×4; neighbours 1 Li at 1.93 Å, 5 Na at 2.33–2.51 Å
Volume 149.6 Å³ per formula unit, formation energy 28 kcal/mol

LiNbN2
Space group Pnma (No. 62), 16 atoms in the conventional cell
Cell: a = 6.084 Å, b = 4.200 Å, c = 7.297 Å
Li ×4; neighbours 5 N at 2.10–2.32 Å
Nb ×4; neighbours 5 N at 1.91–2.11 Å
N ×4; neighbours 2 Nb at 1.91–2.00 Å, 3 Li at 2.10–2.12 Å
N ×4; neighbours 3 Nb at 1.99–2.11 Å, 2 Li at 2.10–2.32 Å
Volume 46.6 Å³ per formula unit, formation energy −88 kcal/mol

Li3NbN2
Space group R-3 (No. 148), 144 atoms in the conventional cell
Cell: a = 14.212 Å, c = 8.310 Å
Li ×18; neighbours 3 N at 1.95–2.09 Å
Li ×18; neighbours 3 N at 2.04–2.21 Å
Li ×18; neighbours 4 N at 1.94–2.30 Å
Li ×18; neighbours 3 N at 2.02–2.23 Å
Nb ×18; neighbours 4 N at 2.02–2.39 Å
Nb ×6; neighbours 4 N at 1.98–2.02 Å
N ×9; neighbours 2 Nb at 2.03 Å, 6 Li at 2.09–2.23 Å
N ×3; neighbours 2 Nb at 2.02 Å, 6 Li at 2.30 Å
N ×18; neighbours 2 Nb at 1.98–2.39 Å, 5 Li at 2.04–2.16 Å
N ×18; neighbours 4 Li at 1.94–2.07 Å, 2 Nb at 2.02–2.17 Å
Volume 60.6 Å³ per formula unit, formation energy −81 kcal/mol

Relaxed crystal structures (±0.7 kcal/mol per atom)

Li2NdN5O15
Space group Pnnm (No. 58), 92 atoms in the conventional cell
Cell: a = 9.025 Å, b = 10.340 Å, c = 11.461 Å
Li ×8 at 0.6285 0.7321 0.3153; neighbours 6 O at 2.04–2.31 Å
Nd ×2 at 0.5000 0.5000 0.0000; neighbours 12 O at 2.57–2.61 Å
Nd ×2 at 0.5000 0.0000 0.0000; neighbours 12 O at 2.52–2.71 Å
N ×4 at 0.5000 0.5000 0.2631; neighbours 3 O at 1.21–1.27 Å
N ×4 at 0.6701 0.7493 0.0000; neighbours 3 O at 1.23–1.29 Å
N ×8 at 0.8980 0.6556 0.2904; neighbours 3 O at 1.22–1.27 Å
N ×4 at 0.2117 0.6472 0.0000; neighbours 3 O at 1.24–1.26 Å
O ×8 at 0.8140 0.6107 0.3696; neighbours 1 N at 1.27 Å, 1 Li at 2.18 Å, 1 Nd at 2.52 Å
O ×4 at 0.5274 0.7471 0.0000; neighbours 1 N at 1.29 Å, 2 Nd at 2.57–2.63 Å
O ×8 at 0.5337 0.8723 0.2049; neighbours 1 N at 1.26 Å, 1 Li at 2.11 Å, 1 Nd at 2.71 Å
O ×4 at 0.7354 0.6450 0.0000; neighbours 1 N at 1.23 Å, 1 Nd at 2.60 Å
O ×4 at 0.1020 0.7187 0.0000; neighbours 1 N at 1.24 Å, 2 Li at 2.19 Å
O ×4 at 0.5000 0.5000 0.3683; neighbours 1 N at 1.21 Å
O ×4 at 0.7319 0.8558 0.0000; neighbours 1 N at 1.23 Å, 1 Nd at 2.57 Å
O ×8 at 0.7700 0.8885 0.4059; neighbours 1 N at 1.26 Å, 1 Li at 2.31 Å, 1 Nd at 2.61 Å
O ×8 at 0.5581 0.5908 0.2035; neighbours 1 N at 1.27 Å, 1 Li at 2.04 Å, 1 Nd at 2.57 Å
O ×8 at 0.8478 0.7258 0.2144; neighbours 1 N at 1.22 Å, 1 Li at 2.29 Å
Volume 267.4 Å³ per formula unit, formation energy -543 kcal/mol

Li3Nd2N9O30
Space group P2_13 (No. 198), 176 atoms in the conventional cell
Cell: a = 12.982 Å
Li ×12 at 0.6880 0.0465 0.9767; neighbours 6 O at 2.00–2.40 Å
Nd ×4 at 0.7103 0.7103 0.7103; neighbours 12 O at 2.55–2.61 Å
Nd ×4 at 0.0243 0.0243 0.0243; neighbours 12 O at 2.52–2.66 Å
N ×12 at 0.5962 0.6819 0.0380; neighbours 3 O at 1.21–1.29 Å
N ×12 at 0.5073 0.7590 0.6128; neighbours 3 O at 1.23–1.28 Å
N ×12 at 0.6316 0.8785 0.8468; neighbours 3 O at 1.24–1.27 Å
O ×12 at 0.6027 0.0523 0.6500; neighbours 1 N at 1.26 Å, 1 Nd at 2.52 Å
O ×12 at 0.6266 0.7689 0.0527; neighbours 1 N at 1.21 Å, 1 Li at 2.40 Å
O ×12 at 0.5842 0.7935 0.8360; neighbours 1 N at 1.27 Å, 1 Li at 2.08 Å, 1 Nd at 2.55 Å
O ×12 at 0.5040 0.6666 0.0041; neighbours 1 N at 1.29 Å, 1 Li at 2.03 Å, 1 Nd at 2.52 Å
O ×12 at 0.7025 0.1439 0.8425; neighbours 1 Li at 2.16 Å
O ×12 at 0.5720 0.2809 0.9346; neighbours 1 N at 1.23 Å, 1 Nd at 2.66 Å
O ×12 at 0.5192 0.6768 0.6590; neighbours 1 N at 1.23 Å, 1 Nd at 2.60 Å
O ×12 at 0.7107 0.8927 0.7950; neighbours 1 N at 1.24 Å, 1 Nd at 2.61 Å
O ×12 at 0.5805 0.8248 0.6145; neighbours 1 N at 1.28 Å, 2 Nd at 2.57–2.66 Å
O ×12 at 0.5971 0.9422 0.9085; neighbours 1 N at 1.24 Å, 2 Li at 2.00–2.37 Å
Volume 547.0 Å³ per formula unit, formation energy -791 kcal/mol